Crystal structures (computed, ±0.05 eV per atom)

### YZn12
Space group I4/mmm (No. 139), 26 atoms in the conventional cell
Cell: a = 8.827 Å, c = 5.175 Å
Y ×2 at 0.0000 0.0000 0.0000; neighbours 20 Zn at 3.13–3.38 Å
Zn ×8 at 0.7166 0.5000 0.0000; neighbours 10 Zn at 2.58–2.86 Å, 2 Y at 3.22 Å
Zn ×8 at 0.7500 0.2500 0.2500; neighbours 10 Zn at 2.58–2.72 Å, 2 Y at 3.38 Å
Zn ×8 at 0.8540 0.5000 0.5000; neighbours 9 Zn at 2.58–2.86 Å, 1 Y at 3.13 Å
Volume 201.6 Å³ per formula unit, formation energy -2.47 eV per formula unit
Same arrangement of atoms: Be12V, TmZn12, LuZn12, Be12Pt

### Y2Zn17
Space group R-3m (No. 166), 57 atoms in the conventional cell
Cell: a = 8.923 Å, c = 13.079 Å
Y ×6 at 0.6667 0.3333 0.9980; neighbours 19 Zn at 3.08–3.43 Å, 1 Y at 4.31 Å
Zn ×18 at 0.5045 0.0090 0.8473; neighbours 9 Zn at 2.53–2.85 Å, 3 Y at 3.19–3.43 Å
Zn ×6 at 0.6667 0.3333 0.4331; neighbours 13 Zn at 2.61–2.96 Å, 1 Y at 3.08 Å
Zn ×9 at 0.5000 0.0000 0.5000; neighbours 10 Zn at 2.57–2.72 Å, 2 Y at 3.39 Å
Zn ×18 at 0.7025 0.0000 0.0000; neighbours 10 Zn at 2.57–2.96 Å, 2 Y at 3.15 Å
Volume 300.6 Å³ per formula unit, formation energy -4.75 eV per formula unit
Same arrangement of atoms: U2Zn17, Ho2Zn17, Dy2Zn17, Tb2Zn17

### Y2Zn17
Space group P6_3/mmc (No. 194), 38 atoms in the conventional cell
Cell: a = 8.925 Å, c = 8.719 Å
Y ×2 at 0.0000 0.0000 0.2500; neighbours 18 Zn at 3.12–3.44 Å, 2 Y at 4.36 Å
Y ×2 at 0.3333 0.6667 0.7500; neighbours 20 Zn at 3.06–3.37 Å
Zn ×4 at 0.3333 0.6667 0.3990; neighbours 13 Zn at 2.60–2.96 Å, 1 Y at 3.06 Å
Zn ×6 at 0.5000 0.5000 0.5000; neighbours 10 Zn at 2.58–2.72 Å, 2 Y at 3.37 Å
Zn ×12 at 0.3289 0.3668 0.2500; neighbours 10 Zn at 2.58–2.96 Å, 2 Y at 3.12–3.17 Å
Zn ×12 at 0.1621 0.8379 0.5206; neighbours 9 Zn at 2.53–2.85 Å, 3 Y at 3.21–3.44 Å
Volume 300.8 Å³ per formula unit, formation energy -4.74 eV per formula unit
Same arrangement of atoms: Dy2Zn17, La2Cd17, Y2Co17, Tm2Co17

### Y2Zn3
Space group Amm2 (No. 38), 40 atoms in the conventional cell
Cell: a = 4.270 Å, b = 5.527 Å, c = 36.517 Å
Y ×2 at 0.5000 0.0000 0.4117; neighbours 10 Zn at 3.09–3.39 Å, 7 Y at 3.60–4.27 Å
Y ×2 at 0.5000 0.0000 0.5118; neighbours 10 Zn at 3.07–3.39 Å, 7 Y at 3.59–4.27 Å
Y ×2 at 0.5000 0.0000 0.6578; neighbours 9 Zn at 2.87–3.45 Å, 8 Y at 3.59–4.61 Å
Y ×2 at 0.5000 0.0000 0.2587; neighbours 10 Zn at 2.88–3.64 Å, 8 Y at 3.68–4.61 Å
Y ×2 at 0.0000 0.5000 0.3874; neighbours 10 Zn at 3.07–3.41 Å, 7 Y at 3.53–4.27 Å
Y ×2 at 0.0000 0.5000 0.5349; neighbours 10 Zn at 3.06–3.46 Å, 7 Y at 3.59–4.27 Å
Y ×2 at 0.0000 0.5000 0.6353; neighbours 8 Zn at 3.09–3.34 Å, 7 Y at 3.59–4.27 Å
Y ×2 at 0.0000 0.5000 0.2907; neighbours 10 Zn at 2.91–3.29 Å, 7 Y at 3.53–4.27 Å
Zn ×4 at 0.0000 0.2466 0.7108; neighbours 4 Zn at 2.70–2.80 Å, 6 Y at 3.09–3.22 Å
Zn ×2 at 0.5000 0.5000 0.2365; neighbours 4 Zn at 2.70 Å, 5 Y at 2.87–2.91 Å
Zn ×4 at 0.0000 0.2360 0.4614; neighbours 4 Zn at 2.59–2.92 Å, 6 Y at 3.06–3.11 Å
Zn ×2 at 0.5000 0.5000 0.4602; neighbours 4 Zn at 2.59 Å, 8 Y at 3.28–3.46 Å
Zn ×4 at 0.5000 0.7452 0.3364; neighbours 4 Zn at 2.56–2.82 Å, 6 Y at 3.03–3.17 Å
Zn ×2 at 0.0000 0.0000 0.3395; neighbours 4 Zn at 2.56 Å, 8 Y at 3.27–3.64 Å
Zn ×4 at 0.5000 0.2646 0.5856; neighbours 4 Zn at 2.59–2.92 Å, 6 Y at 3.02–3.11 Å
Zn ×2 at 0.0000 0.0000 0.5837; neighbours 4 Zn at 2.59 Å, 8 Y at 3.29–3.45 Å
Volume 107.7 Å³ per formula unit, formation energy -1.39 eV per formula unit

### YZn5
Space group P6/mmm (No. 191), 6 atoms in the conventional cell
Cell: a = 5.295 Å, c = 4.172 Å
Y ×1 at 0.0000 0.0000 0.0000; neighbours 18 Zn at 3.06–3.37 Å, 2 Y at 4.17 Å
Zn ×3 at 0.0000 0.5000 0.5000; neighbours 8 Zn at 2.59–2.65 Å, 4 Y at 3.37 Å
Zn ×2 at 0.3333 0.6667 0.0000; neighbours 6 Zn at 2.59 Å, 3 Y at 3.06 Å
Volume 101.3 Å³ per formula unit, formation energy -1.77 eV per formula unit
Same arrangement of atoms: Be5Hf, SrZn5, NdZn5, EuZn5

### YZn3
Space group Pnma (No. 62), 16 atoms in the conventional cell
Cell: a = 6.668 Å, b = 4.360 Å, c = 10.061 Å
Y ×4 at 0.2805 0.7500 0.1613; neighbours 14 Zn at 2.98–3.44 Å, 4 Y at 3.78–4.36 Å
Zn ×4 at 0.5363 0.7500 0.6043; neighbours 5 Zn at 2.57–2.79 Å, 5 Y at 3.09–3.44 Å
Zn ×4 at 0.2804 0.2500 0.9556; neighbours 6 Zn at 2.58–2.80 Å, 4 Y at 2.99–3.16 Å
Zn ×4 at 0.5840 0.2500 0.1482; neighbours 5 Zn at 2.57–2.80 Å, 5 Y at 2.98–3.24 Å
Volume 73.1 Å³ per formula unit, formation energy -1.47 eV per formula unit

### YbZn
Space group Fm-3m (No. 225), 8 atoms in the conventional cell
Cell: a = 6.087 Å
Yb ×4 at 0.5000 0.0000 0.5000; neighbours 6 Zn at 3.04 Å, 12 Yb at 4.30 Å
Zn ×4 at 0.0000 0.5000 0.0000; neighbours 6 Yb at 3.04 Å
Volume 56.4 Å³ per formula unit, formation energy 0.05 eV per formula unit
Same arrangement of atoms: TmBi, PrSb, USb, NiC

### Yb3Zr
Space group Fm-3m (No. 225), 16 atoms in the conventional cell
Cell: a = 7.835 Å
Yb ×8 at 0.2500 0.2500 0.2500; neighbours 10 Yb at 3.39–3.92 Å, 4 Zr at 3.39 Å
Yb ×4 at 0.0000 0.0000 0.5000; neighbours 8 Yb at 3.39 Å, 6 Zr at 3.92 Å
Zr ×4 at 0.5000 0.5000 0.0000; neighbours 14 Yb at 3.39–3.92 Å
Volume 120.3 Å³ per formula unit, formation energy 1.32 eV per formula unit
Same arrangement of atoms: TaW3, ScAg3, Pd3Bi, Ta3Ru